Crystal structures of YP5O14 (computed, ±13 kJ/mol)

A) C2/c, 252.5 Å³ per formula unit, relative energy 0.0 kJ/mol; a = 12.839 Å, b = 12.718 Å, c = 12.376 Å, β = 91.3 °
   Y: 8 O at 2.26–2.38 Å
   P: 4 O at 1.46–1.63 Å
   O: 1 to 2 P at 1.46–1.63 Å, 0 to 1 Y at 2.26–2.38 Å

B) Pnma, 244.8 Å³ per formula unit, relative energy 0.9 kJ/mol; a = 8.669 Å, b = 12.689 Å, c = 8.902 Å
   Y: 8 O at 2.26–2.48 Å
   P: 4 O at 1.46–1.62 Å
   O: 1 to 2 P at 1.46–1.62 Å, 0 to 1 Y at 2.26–2.48 Å

---

Crystal structures of YP (±1.3 kJ/mol)

a) Fm-3m, 44.9 Å³ per formula unit, energy above the lowest 0.0 kJ/mol; a = 5.641 Å
   Y (0.500, 0.500, 0.000): 6 P at 2.82 Å, 12 Y at 3.99 Å
   P (0.500, 0.000, 0.000): 6 Y at 2.82 Å

b) Pm-3m, 41.0 Å³ per formula unit, energy above the lowest 118.2 kJ/mol; a = 3.450 Å
   Y (0.000, 0.000, 0.000): 8 P at 2.99 Å, 6 Y at 3.45 Å
   P (0.500, 0.500, 0.500): 8 Y at 2.99 Å

---

Crystal structures of Y2S3 (±0.8 kcal/mol)

A) I-42d, 105.4 Å³ per formula unit, energy above the lowest 3.5 kcal/mol
   Y: 8 S at 2.70–3.16 Å
   S: 5 to 6 Y at 2.70–3.16 Å
B) P2_1/m, 117.0 Å³ per formula unit, energy above the lowest 1.1 kcal/mol
   Y: 6 to 7 S at 2.61–2.94 Å
   S: 4 to 5 Y at 2.61–2.94 Å
C) Pnma, 105.6 Å³ per formula unit, energy above the lowest 0.0 kcal/mol
   Y: 7 to 8 S at 2.73–3.30 Å
   S: 5 Y at 2.73–3.30 Å

---

Relaxed crystal structures (±5 kJ/mol per atom)

### MgY2S4
Space group I-42d (No. 122), 28 atoms in the conventional cell
Cell: a = 8.104 Å, c = 8.457 Å
Y ×8 at 0.7500 0.8689 0.3750; neighbours 8 S at 2.68–3.08 Å
Mg ×4 at 0.0000 0.5000 0.2500; neighbours 4 S at 2.58 Å
S ×16 at 0.6958 0.9330 0.0620; neighbours 1 Mg at 2.58 Å, 4 Y at 2.68–3.08 Å
Volume 138.9 Å³ per formula unit, formation energy -1459 kJ/mol
Same arrangement of atoms: MgY2Se4, MgTb2S4, MgDy2S4, CdSm2Se4

---

### LiMoP2O7
Space group P2_1 (No. 4), 22 atoms in the conventional cell
Cell: a = 4.872 Å, b = 8.360 Å, c = 7.037 Å, β = 109.18 °
Li ×2 at 0.1858 0.1419 0.1692; neighbours 4 O at 1.95–2.05 Å
Mo ×2 at 0.7885 0.9986 0.7747; neighbours 6 O at 2.07–2.13 Å
P ×2 at 0.2056 0.2125 0.5794; neighbours 4 O at 1.50–1.61 Å
P ×2 at 0.5935 0.3204 0.9670; neighbours 4 O at 1.51–1.59 Å
O ×2 at 0.2078 0.9651 0.9924; neighbours 1 P at 1.52 Å, 1 Li at 1.96 Å, 1 Mo at 2.13 Å
O ×2 at 0.5963 0.8400 0.2633; neighbours 2 P at 1.59–1.61 Å
O ×2 at 0.7614 0.1644 0.9904; neighbours 1 P at 1.52 Å, 1 Li at 2.05 Å, 1 Mo at 2.09 Å
O ×2 at 0.0610 0.6816 0.3637; neighbours 1 P at 1.50 Å, 1 Mo at 2.07 Å
O ×2 at 0.3903 0.3174 0.0900; neighbours 1 P at 1.51 Å, 1 Li at 1.95 Å, 1 Mo at 2.12 Å
O ×2 at 0.3805 0.0621 0.5830; neighbours 1 P at 1.51 Å, 1 Mo at 2.07 Å
O ×2 at 0.1365 0.2960 0.3781; neighbours 1 P at 1.51 Å, 1 Li at 2.03 Å, 1 Mo at 2.10 Å
Volume 135.4 Å³ per formula unit, formation energy -2514 kJ/mol

---

### FeB
Space group Cmcm (No. 63), 8 atoms in the conventional cell
Cell: a = 2.937 Å, b = 7.553 Å, c = 2.924 Å
Fe ×4 at 0.5000 0.1440 0.2500; neighbours 7 B at 2.15–2.18 Å, 10 Fe at 2.62–2.94 Å
B ×4 at 0.5000 0.4322 0.2500; neighbours 2 B at 1.78 Å, 7 Fe at 2.15–2.18 Å
Volume 16.2 Å³ per formula unit, formation energy -53 kJ/mol

---

### NiAl
Space group R-3m (No. 166), 6 atoms in the conventional cell
Cell: a = 2.714 Å, c = 11.635 Å
Al ×3 at 0.3333 0.6667 0.6667; neighbours 6 Ni at 2.49 Å, 6 Al at 2.71 Å
Ni ×3 at 0.6667 0.3333 0.8333; neighbours 6 Al at 2.49 Å, 6 Ni at 2.71 Å
Volume 24.7 Å³ per formula unit, formation energy -79 kJ/mol
Same arrangement of atoms: LiAu, MnNi

---

Mixtures of solids and their lowest-energy products at 0 K

Y2S3 + K ⟶ YS + KYS2   -1.22 ± 0.2 eV
2 MoF6 + 3 Mn ⟶ 3 MnF2 + 2 MoF3   -12.38 ± 0.3 eV
IrI3 + YI3: no products of lower energy found
FeSe + H2Se ⟶ H2 + FeSe2   -0.70 ± 0.3 eV
Gd2Te3 + Ti: no products of lower energy found
3 Np2S5 + 3 Ir2S3 ⟶ Ir3S8 + 3 IrS2 + 2 Np3S5   -0.99 ± 0.8 eV

---

Reactions of solids, 0 K

2 Y2S3 + 3 HfO2 = 2 Y2O3 + 3 HfS2   3.36 ± 0.4 eV
Cs2O + BeI2 = 2 CsI + BeO   -7.85 ± 0.1 eV
Na2Te + ZnBr2 = 2 NaBr + ZnTe   -1.92 ± 0.18 eV
2 Li3N + 3 CdI2 = 6 LiI + Cd3N2   -4.68 ± 0.6 eV